# Polymorphs of ErZn5 (computed, from a machine-learned potential, ±0.9 kcal/mol)

1) P6/mmm, 100.1 Å³ per formula unit, energy above the lowest 0.0 kcal/mol; a = 5.259 Å, c = 4.179 Å
   Er (0.000, 0.000, 0.000): 18 Zn at 3.04–3.36 Å, 2 Er at 4.18 Å
   Zn (0.500, 0.000, 0.500): 8 Zn at 2.58–2.63 Å, 4 Er at 3.36 Å
   Zn (0.667, 0.333, 0.000): 9 Zn at 2.58–3.04 Å, 3 Er at 3.04 Å
2) P6_3/mmc, 100.7 Å³ per formula unit, energy above the lowest 0.7 kcal/mol; a = 8.818 Å, c = 8.968 Å
   Er (0.189, 0.378, 0.250): 16 Zn at 3.04–3.65 Å, 2 Er at 3.82 Å
   Zn (0.000, 0.000, 0.000): 6 Zn at 2.59 Å, 6 Er at 3.65 Å
   Zn (0.333, 0.667, 0.017): 9 Zn at 2.55–2.83 Å, 3 Er at 3.04 Å
   Zn (0.500, 0.000, 0.000): 8 Zn at 2.47–2.72 Å, 4 Er at 3.28 Å
   Zn (0.568, 0.135, 0.250): 10 Zn at 2.47–2.83 Å, 2 Er at 3.13 Å
   Zn (0.839, 0.679, 0.093): 9 Zn at 2.59–2.96 Å, 3 Er at 3.04–3.10 Å